Crystal structure (calculated, ±0.03 eV/atom)

### RbI3
Space group Pnma (No. 62), 16 atoms in the conventional cell
Cell: a = 10.726 Å, b = 6.481 Å, c = 9.634 Å
Rb ×4; neighbours 10 I at 3.59–4.07 Å
I ×4; neighbours 2 I at 2.84–3.02 Å, 2 Rb at 3.94 Å
I ×4; neighbours 1 I at 2.84 Å, 4 Rb at 3.74–4.07 Å
I ×4; neighbours 1 I at 3.02 Å, 4 Rb at 3.59–3.69 Å
Volume 167.4 Å³ per formula unit, formation energy −0.890 eV/atom